Relaxed crystal structure (computed, from a machine-learned potential, ±5 kJ/mol per atom)

Ce3Pd5
Space group P-62m (No. 189), 8 atoms in the conventional cell
Cell: a = 7.063 Å, c = 3.878 Å
Ce ×3 at 0.6456 0.0000 0.5000; neighbours 10 Pd at 2.93–3.52 Å, 8 Ce at 3.88–4.34 Å
Pd ×3 at 0.2302 0.0000 0.0000; neighbours 4 Pd at 2.79–2.82 Å, 6 Ce at 2.93–3.52 Å
Pd ×2 at 0.3333 0.6667 0.0000; neighbours 3 Pd at 2.79 Å, 6 Ce at 3.00 Å
Volume 167.5 Å³ per formula unit, formation energy -673 kJ/mol

---

Relaxed crystal structure (±1.2 kcal/mol per atom)

CePd7
Space group Fm-3m (No. 225), 32 atoms in the conventional cell
Cell: a = 7.947 Å
Ce ×4 at 0.0000 0.0000 0.0000; neighbours 18 Pd at 2.81–3.97 Å
Pd ×24 at 0.0000 0.7500 0.7500; neighbours 10 Pd at 2.81 Å, 2 Ce at 2.81 Å
Pd ×4 at 0.5000 0.0000 0.0000; neighbours 12 Pd at 2.81 Å, 6 Ce at 3.97 Å
Volume 125.5 Å³ per formula unit, formation energy -94 kcal/mol